## Relaxed crystal structures (computed, from a machine-learned potential, ±1.2 kcal/mol per atom)

NaMgGePS2O12
Space group Cc (No. 9), 216 atoms in the conventional cell
Cell: a = 14.125 Å, b = 8.190 Å, c = 21.922 Å, β = 91.32 °
Na ×4; neighbours 8 O at 2.36–3.00 Å
Na ×4; neighbours 6 O at 2.32–2.85 Å
Na ×4; neighbours 8 O at 2.33–3.01 Å
Mg ×4; neighbours 6 O at 1.92–2.07 Å
Mg ×4; neighbours 6 O at 1.94–2.12 Å
Mg ×4; neighbours 6 O at 1.90–2.07 Å
Ge ×4; neighbours 6 O at 1.81–1.99 Å
Ge ×4; neighbours 6 O at 1.78–1.97 Å
Ge ×4; neighbours 6 O at 1.80–1.94 Å
P ×4; neighbours 4 O at 1.49–1.58 Å
P ×4; neighbours 4 O at 1.48–1.57 Å
P ×4; neighbours 4 O at 1.47–1.58 Å
S ×4; neighbours 4 O at 1.43–1.51 Å
S ×4; neighbours 4 O at 1.43–1.51 Å
S ×4; neighbours 4 O at 1.44–1.50 Å
S ×4; neighbours 4 O at 1.43–1.51 Å
S ×4; neighbours 4 O at 1.43–1.51 Å
S ×4; neighbours 4 O at 1.43–1.50 Å
O ×4; neighbours 1 P at 1.57 Å, 1 Ge at 1.81 Å
O ×4; neighbours 1 S at 1.51 Å, 1 Ge at 1.91 Å
O ×4; neighbours 1 S at 1.50 Å, 1 Ge at 1.95 Å
O ×4; neighbours 1 P at 1.49 Å, 1 Mg at 1.92 Å, 1 Na at 2.44 Å
O ×4; neighbours 1 S at 1.43 Å, 1 Mg at 2.01 Å
O ×4; neighbours 1 S at 1.43 Å, 1 Mg at 2.02 Å
O ×4; neighbours 1 S at 1.50 Å, 1 Ge at 1.93 Å
O ×4; neighbours 1 S at 1.51 Å, 1 Ge at 1.92 Å, 1 Na at 3.01 Å
O ×4; neighbours 1 P at 1.57 Å, 1 Ge at 1.78 Å, 1 Na at 2.89 Å
O ×4; neighbours 1 S at 1.44 Å, 1 Mg at 2.02 Å
O ×4; neighbours 1 P at 1.48 Å, 1 Mg at 1.94 Å, 1 Na at 3.00 Å
O ×4; neighbours 1 S at 1.43 Å, 1 Mg at 2.01 Å
O ×4; neighbours 1 S at 1.51 Å, 1 Ge at 1.91 Å
O ×4; neighbours 1 S at 1.50 Å, 1 Ge at 1.90 Å
O ×4; neighbours 1 P at 1.58 Å, 1 Ge at 1.80 Å, 1 Na at 2.91 Å
O ×4; neighbours 1 S at 1.43 Å, 1 Mg at 1.98 Å
O ×4; neighbours 1 P at 1.47 Å, 1 Mg at 1.90 Å
O ×4; neighbours 1 S at 1.43 Å, 1 Mg at 2.00 Å
O ×4; neighbours 1 S at 1.50 Å, 1 Ge at 1.94 Å, 1 Na at 2.45 Å
O ×4; neighbours 1 P at 1.57 Å, 1 Ge at 1.81 Å, 1 Na at 2.39 Å
O ×4; neighbours 1 S at 1.49 Å, 1 Ge at 1.99 Å, 1 Na at 2.58 Å
O ×4; neighbours 1 S at 1.45 Å, 1 Mg at 2.07 Å, 1 Na at 2.67 Å
O ×4; neighbours 1 S at 1.44 Å, 1 Mg at 2.04 Å, 1 Na at 2.72 Å
O ×4; neighbours 1 P at 1.50 Å, 1 Mg at 1.98 Å, 2 Na at 2.36–2.83 Å
O ×4; neighbours 1 P at 1.58 Å, 1 Ge at 1.81 Å, 1 Na at 2.43 Å
O ×4; neighbours 1 S at 1.51 Å, 1 Ge at 1.95 Å, 1 Na at 2.47 Å
O ×4; neighbours 1 S at 1.50 Å, 1 Ge at 1.97 Å, 1 Na at 2.75 Å
O ×4; neighbours 1 S at 1.44 Å, 1 Mg at 2.04 Å, 1 Na at 2.85 Å
O ×4; neighbours 1 S at 1.45 Å, 1 Mg at 2.12 Å, 1 Na at 2.48 Å
O ×4; neighbours 1 P at 1.50 Å, 1 Mg at 1.98 Å, 1 Na at 2.32 Å
O ×4; neighbours 1 S at 1.49 Å, 1 Ge at 1.92 Å
O ×4; neighbours 1 P at 1.57 Å, 1 Ge at 1.80 Å, 1 Na at 2.40 Å
O ×4; neighbours 1 S at 1.49 Å, 1 Ge at 1.94 Å, 1 Na at 2.54 Å
O ×4; neighbours 1 P at 1.50 Å, 1 Mg at 1.95 Å, 1 Na at 2.33 Å
O ×4; neighbours 1 S at 1.44 Å, 1 Mg at 2.01 Å
O ×4; neighbours 1 S at 1.45 Å, 1 Mg at 2.07 Å, 1 Na at 2.57 Å
Volume 211.3 Å³ per formula unit, formation energy -863 kcal/mol

C3H9ClN2SSe
Space group P-1 (No. 2), 34 atoms in the conventional cell
Cell: a = 5.479 Å, b = 8.034 Å, c = 9.013 Å, α = 69.41 °, β = 81.88 °, γ = 76.16 °
H ×2; neighbours 1 C at 1.09 Å
H ×2; neighbours 1 C at 1.09 Å
H ×2; neighbours 1 C at 1.09 Å
H ×2; neighbours 1 C at 1.09 Å
H ×2; neighbours 1 C at 1.08 Å
H ×2; neighbours 1 C at 1.09 Å
H ×2; neighbours 1 C at 1.09 Å
H ×2; neighbours 1 C at 1.09 Å
H ×2; neighbours 1 C at 1.09 Å
C ×2; neighbours 3 H at 1.08 Å, 1 Se at 1.91 Å
C ×2; neighbours 3 H at 1.09 Å, 1 S at 1.76 Å
C ×2; neighbours 3 H at 1.09 Å, 1 S at 1.76 Å
Se ×2; neighbours 2 N at 1.81–1.84 Å, 1 C at 1.91 Å
S ×2; neighbours 2 N at 1.56 Å, 2 C at 1.76 Å
N ×2; neighbours 1 S at 1.56 Å, 1 Se at 1.84 Å
N ×2; neighbours 1 S at 1.57 Å, 1 Se at 1.81 Å
Cl ×2
Volume 180.0 Å³ per formula unit, formation energy 15 kcal/mol

Na6Mg4Si3Ge4S9O48
Space group P1 (No. 1), 222 atoms in the conventional cell
Cell: a = 8.431 Å, b = 14.570 Å, c = 21.759 Å, α = 90.50 °, β = 90.23 °, γ = 90.28 °
Na: neighbours 5 to 9 O at 2.19–3.05 Å
Mg: neighbours 6 O at 1.87–2.38 Å
Si: neighbours 4 O at 1.55–1.68 Å
Ge: neighbours 4 to 6 O at 1.70–2.18 Å
S: neighbours 4 O at 1.42–1.55 Å
O: neighbours 0 to 1 S at 1.42–1.55 Å, 0 to 1 Mg at 1.87–2.38 Å, 0 to 2 Na at 2.19–3.05 Å, 0 to 1 Ge at 1.70–2.18 Å, 0 to 1 Si at 1.55–1.68 Å
Volume 890.9 Å³ per formula unit, formation energy -3558 kcal/mol